Lowest-energy products of mixtures of solids, 0 K (calculated)

MnF4 + ScF3: no products of lower energy found
AcCl3 + ZrCl4: no products of lower energy found
BaF2 + Mn: no products of lower energy found
EuBr2 + La: no products of lower energy found
PmCl3 + SnCl2: no products of lower energy found
Np2Se5 + Y2Se3: no products of lower energy found
NaCl + Nb: no products of lower energy found
PrBr3 + Ru: no products of lower energy found
PaBr5 + YbBr3: no products of lower energy found
PI3 + 3 Tl = P + 3 TlI   -83 ± 3 kcal/mol


Polymorphs of Li2MnO2F (±7 meV/atom)

1) Cc, 52.3 Å³ per formula unit, energy above the lowest 109 meV/atom
   Li: 2 F at 1.94–2.33 Å, 4 O at 2.03–2.29 Å
   Mn: 4 O at 1.87–2.06 Å, 2 F at 2.04–2.28 Å
   O: 2 Mn at 1.87–2.06 Å, 4 Li at 2.03–2.29 Å
   F: 4 Li at 1.94–2.33 Å, 2 Mn at 2.04–2.28 Å
2) P-1, 52.7 Å³ per formula unit, energy above the lowest 101 meV/atom
   Li: 4 O at 1.96–2.31 Å, 2 F at 2.00–2.28 Å
   Mn: 4 O at 1.87–2.06 Å, 2 F at 2.02–2.25 Å, 1 Mn at 2.81 Å
   O: 2 Mn at 1.87–2.06 Å, 4 Li at 1.96–2.31 Å
   F: 4 Li at 2.00–2.28 Å, 2 Mn at 2.02–2.25 Å
3) C2/m, 52.3 Å³ per formula unit, energy above the lowest 0 meV/atom
   Li: 0 to 6 F at 1.97–2.15 Å, 0 to 6 O at 2.09–2.19 Å
   Mn: 6 O at 1.92–2.25 Å, 2 Mn at 2.81 Å
   O: 3 Mn at 1.92–2.25 Å, 3 Li at 2.09–2.19 Å
   F: 6 Li at 1.97–2.15 Å
4) Cmcm, 56.5 Å³ per formula unit, energy above the lowest 95 meV/atom
   Li: 1 to 2 F at 1.90–1.93 Å, 3 to 4 O at 1.94–2.23 Å
   Mn: 4 O at 1.91–1.93 Å, 2 F at 2.23 Å
   O: 2 Mn at 1.91–1.93 Å, 3 to 4 Li at 1.94–2.23 Å
   F: 3 Li at 1.90–1.93 Å, 2 Mn at 2.23 Å


Crystal structures (±0.05 eV per atom)

LiMn2F7
Space group P-1 (No. 2), 40 atoms in the conventional cell
Cell: a = 4.874 Å, b = 7.294 Å, c = 12.720 Å, α = 84.45 °, β = 88.16 °, γ = 87.88 °
Li ×2 at 0.2373 0.8325 0.9173; neighbours 5 F at 1.83–2.28 Å
Li ×2 at 0.2472 0.3253 0.9249; neighbours 5 F at 1.85–2.21 Å
Mn ×2 at 0.7493 0.6440 0.8177; neighbours 6 F at 1.81–2.13 Å
Mn ×2 at 0.7468 0.1448 0.8208; neighbours 6 F at 1.80–2.12 Å
Mn ×2 at 0.2470 0.7183 0.6072; neighbours 6 F at 1.82–2.10 Å
Mn ×2 at 0.2485 0.2177 0.6063; neighbours 6 F at 1.80–2.05 Å
F ×2 at 0.0579 0.5602 0.8842; neighbours 1 Mn at 1.81 Å, 2 Li at 1.95–2.28 Å
F ×2 at 0.5713 0.6781 0.9442; neighbours 1 Mn at 1.84 Å, 2 Li at 1.91–1.97 Å
F ×2 at 0.9131 0.9094 0.8222; neighbours 2 Mn at 1.87–2.13 Å, 1 Li at 2.05 Å
F ×2 at 0.4421 0.0590 0.8901; neighbours 1 Mn at 1.80 Å, 2 Li at 1.96–2.21 Å
F ×2 at 0.9345 0.1902 0.9521; neighbours 2 Li at 1.83–1.85 Å, 1 Mn at 1.99 Å
F ×2 at 0.5799 0.3823 0.8218; neighbours 2 Mn at 1.89–2.10 Å, 1 Li at 2.08 Å
F ×2 at 0.9308 0.6306 0.6846; neighbours 2 Mn at 1.89 Å
F ×2 at 0.4430 0.7456 0.7493; neighbours 2 Mn at 1.85–2.10 Å
F ×2 at 0.5479 0.1284 0.6763; neighbours 2 Mn at 1.80–2.12 Å
F ×2 at 0.0481 0.2417 0.7403; neighbours 2 Mn at 1.88–1.96 Å
F ×2 at 0.3794 0.4810 0.6083; neighbours 2 Mn at 1.82–2.05 Å
F ×2 at 0.1132 0.9554 0.6066; neighbours 2 Mn at 1.83–2.05 Å
F ×2 at 0.5559 0.8015 0.5273; neighbours 2 Mn at 1.88–1.94 Å
F ×2 at 0.0496 0.6939 0.4660; neighbours 2 Mn at 1.81–2.09 Å
Volume 112.4 Å³ per formula unit, formation energy -28.19 eV per formula unit

---

RbPrSe2O13
Space group P2_1/c (No. 14), 68 atoms in the conventional cell
Cell: a = 6.807 Å, b = 9.201 Å, c = 19.014 Å, β = 102.07 °
Rb ×4 at 0.6926 0.4290 0.8674; neighbours 10 O at 2.72–3.59 Å
Pr ×4 at 0.7892 0.5161 0.6307; neighbours 9 O at 2.30–3.36 Å
Se ×4 at 0.6277 0.7105 0.4955; neighbours 4 O at 1.60–1.65 Å
Se ×4 at 0.8524 0.7787 0.7399; neighbours 4 O at 1.61–1.66 Å
O ×4 at 0.3377 0.5937 0.6660; neighbours 1 O at 1.20 Å, 1 Rb at 3.15 Å, 1 Pr at 3.36 Å
O ×4 at 0.8251 0.6018 0.5152; neighbours 1 Se at 1.65 Å, 1 Pr at 2.39 Å
O ×4 at 0.7938 0.0454 0.8806; neighbours 1 O at 1.20 Å, 1 Pr at 2.90 Å, 1 Rb at 3.59 Å
O ×4 at 0.9805 0.3196 0.6870; neighbours 1 Se at 1.64 Å, 1 Pr at 2.35 Å
O ×4 at 0.6780 0.8994 0.7260; neighbours 1 Se at 1.61 Å, 1 Rb at 2.78 Å
O ×4 at 0.4585 0.8658 0.9310; neighbours 1 Se at 1.65 Å, 1 Pr at 2.30 Å
O ×4 at 0.8591 0.1549 0.5360; neighbours 1 O at 1.21 Å, 1 Rb at 3.26 Å
O ×4 at 0.6799 0.8695 0.4708; neighbours 1 Se at 1.60 Å, 1 Rb at 2.72 Å
O ×4 at 0.5437 0.7056 0.5708; neighbours 1 Se at 1.65 Å, 1 Pr at 2.52 Å, 1 Rb at 3.00 Å
O ×4 at 0.7625 0.6128 0.7472; neighbours 1 Se at 1.66 Å, 1 Pr at 2.43 Å, 1 Rb at 2.96 Å
O ×4 at 0.0360 0.2546 0.8284; neighbours 1 Se at 1.65 Å, 1 Pr at 2.54 Å, 1 Rb at 3.05 Å
O ×4 at 0.8820 0.0687 0.5847; neighbours 1 O at 1.21 Å, 1 Rb at 3.12 Å
O ×4 at 0.4138 0.8099 0.8045; neighbours 1 Pr at 2.78 Å, 1 Rb at 3.38 Å
Volume 291.2 Å³ per formula unit, formation energy -17.65 eV per formula unit

---

CoNi2Sn
Space group P3m1 (No. 156), 12 atoms in the conventional cell
Cell: a = 4.177 Å, c = 10.287 Å
Co ×1 at 0.3333 0.6667 0.2606; neighbours 10 Ni at 2.38–2.89 Å, 1 Co at 2.61 Å, 3 Sn at 2.64 Å
Co ×1 at 0.3333 0.6667 0.7517; neighbours 1 Co at 2.63 Å, 6 Sn at 2.64–2.67 Å, 7 Ni at 2.67–2.97 Å
Co ×1 at 0.3333 0.6667 0.0073; neighbours 2 Co at 2.61–2.63 Å, 6 Ni at 2.61–2.65 Å, 6 Sn at 2.85 Å
Ni ×1 at 0.0000 0.0000 0.1054; neighbours 4 Sn at 2.47–2.55 Å, 1 Ni at 2.48 Å, 6 Co at 2.61–2.89 Å
Ni ×1 at 0.0000 0.0000 0.5834; neighbours 7 Ni at 2.44–3.07 Å, 4 Sn at 2.48–2.81 Å, 3 Co at 2.97 Å
Ni ×1 at 0.6667 0.3333 0.3986; neighbours 9 Ni at 2.47–3.07 Å, 2 Sn at 2.49 Å, 3 Co at 2.80 Å
Ni ×1 at 0.6667 0.3333 0.9012; neighbours 5 Sn at 2.45–2.68 Å, 6 Co at 2.65–2.86 Å
Ni ×1 at 0.3333 0.6667 0.4924; neighbours 2 Co at 2.38–2.67 Å, 9 Ni at 2.59–2.84 Å, 3 Sn at 2.85 Å
Ni ×1 at 0.0000 0.0000 0.3464; neighbours 8 Ni at 2.44–2.84 Å, 3 Co at 2.57 Å, 3 Sn at 3.11 Å
Sn ×1 at 0.0000 0.0000 0.8571; neighbours 5 Ni at 2.45–2.81 Å, 6 Co at 2.64–2.86 Å, 3 Sn at 3.28 Å
Sn ×1 at 0.6667 0.3333 0.1553; neighbours 8 Ni at 2.47–3.11 Å, 6 Co at 2.64–2.85 Å
Sn ×1 at 0.6667 0.3333 0.6406; neighbours 8 Ni at 2.48–2.85 Å, 3 Co at 2.67 Å, 3 Sn at 3.28 Å
Volume 51.8 Å³ per formula unit, formation energy -0.14 eV per formula unit


Lowest-energy products of mixtures of solids, 0 K

MnF4 + LuF3: no products of lower energy found
H2S + ReS2: no products of lower energy found
RbF + NdF3 = RbNdF4   -0.29 ± 0.04 eV
CrCl3 + Ce = Cr + CeCl3   -5.24 ± 0.1 eV
KBr + Bi: no products of lower energy found
OsSe2 + ZnSe: no products of lower energy found


Crystal structure (±0.7 kcal/mol per atom)

### LiMn2O2F3
Space group C2/m (No. 12), 32 atoms in the conventional cell
Cell: a = 9.552 Å, b = 4.153 Å, c = 9.550 Å, β = 92.12 °
Li ×4 at 0.6010 0.5000 0.6004
Mn ×4 at 0.6388 0.5000 0.9537
Mn ×4 at 0.7034 0.5000 0.2470
O ×4 at 0.5450 0.5000 0.1253
O ×4 at 0.6983 0.0000 0.9252
F ×4 at 0.5942 0.5000 0.4041
F ×4 at 0.6357 0.0000 0.6359
F ×4 at 0.7400 0.5000 0.7655
Volume 94.7 Å³ per formula unit, formation energy -466 kcal/mol


Polymorphs of LiMnF4 (±7 meV/atom)

A) Cmcm, 70.2 Å³ per formula unit, energy above the lowest 105 meV/atom; a = 3.791 Å, b = 9.743 Å, c = 7.601 Å
   Li: 5 F at 1.85–2.33 Å
   Mn: 6 F at 1.80–2.07 Å
   F: 1 to 2 Mn at 1.80–2.07 Å, 0 to 2 Li at 1.85–2.33 Å
B) P2_1, 69.2 Å³ per formula unit, energy above the lowest 66 meV/atom; a = 7.393 Å, b = 14.945 Å, c = 7.787 Å, β = 105.1 °
   Li: 4 to 5 F at 1.82–2.31 Å
   Mn: 6 F at 1.77–2.20 Å
   F: 1 to 2 Mn at 1.77–2.20 Å, 0 to 3 Li at 1.82–2.31 Å
C) P2_1/c, 64.2 Å³ per formula unit, energy above the lowest 0 meV/atom; a = 5.374 Å, b = 4.601 Å, c = 5.662 Å, β = 113.5 °
   Li: 6 F at 1.99–2.06 Å
   Mn: 6 F at 1.82–2.11 Å
   F: 1 to 2 Mn at 1.82–2.11 Å, 1 to 2 Li at 1.99–2.06 Å
D) Pbcn, 61.7 Å³ per formula unit, energy above the lowest 5 meV/atom; a = 4.491 Å, b = 11.066 Å, c = 4.964 Å
   Li: 6 F at 1.93–2.07 Å
   Mn: 6 F at 1.83–2.14 Å
   F: 1 to 2 Mn at 1.83–2.14 Å, 1 to 2 Li at 1.93–2.07 Å
E) Pbcn, 65.4 Å³ per formula unit, energy above the lowest 39 meV/atom; a = 4.472 Å, b = 11.212 Å, c = 5.216 Å
   Li: 6 F at 1.98–2.21 Å
   Mn: 6 F at 1.81–2.13 Å
   F: 1 to 2 Mn at 1.81–2.13 Å, 1 to 2 Li at 1.98–2.21 Å
F) P2_1/c, 64.2 Å³ per formula unit, energy above the lowest 5 meV/atom; a = 9.876 Å, b = 4.589 Å, c = 5.667 Å, β = 92.0 °
   Li: 6 F at 2.00–2.07 Å
   Mn: 6 F at 1.82–2.12 Å
   F: 1 to 2 Mn at 1.82–2.12 Å, 1 to 2 Li at 2.00–2.07 Å